## Crystal structure (calculated, ±0.05 eV per atom)

FeH3B2P2O12
Space group Cc (No. 9), 80 atoms in the conventional cell
Cell: a = 16.347 Å, b = 6.622 Å, c = 6.984 Å, β = 102.31 °
Fe ×4 at 0.7511 0.2515 0.4954; neighbours 6 O at 1.94–2.04 Å
B ×4 at 0.9119 0.2705 0.8480; neighbours 4 O at 1.44–1.49 Å
B ×4 at 0.5925 0.7732 0.6402; neighbours 4 O at 1.42–1.61 Å
P ×4 at 0.6437 0.1334 0.8145; neighbours 4 O at 1.51–1.55 Å
P ×4 at 0.8574 0.6352 0.6749; neighbours 4 O at 1.51–1.55 Å
H ×4 at 0.9956 0.9676 0.1009; neighbours 1 O at 0.98 Å
H ×4 at 0.8376 0.0270 0.7584; neighbours 1 O at 0.99 Å
H ×4 at 0.6629 0.5234 0.7271; neighbours 1 O at 0.99 Å
O ×4 at 0.9924 0.1648 0.8471; neighbours 1 O at 1.44 Å, 1 B at 1.49 Å
O ×4 at 0.5036 0.6721 0.6480; neighbours 1 H at 0.98 Å, 1 O at 1.44 Å, 1 B at 1.61 Å
O ×4 at 0.9172 0.4793 0.7949; neighbours 1 B at 1.44 Å, 1 P at 1.54 Å
O ×4 at 0.5833 0.9759 0.6964; neighbours 1 B at 1.42 Å, 1 P at 1.55 Å
O ×4 at 0.8426 0.1689 0.7195; neighbours 1 H at 0.99 Å, 1 B at 1.45 Å, 1 Fe at 2.00 Å
O ×4 at 0.6566 0.6642 0.7690; neighbours 1 H at 0.99 Å, 1 B at 1.42 Å, 1 Fe at 2.04 Å
O ×4 at 0.7158 0.0284 0.9485; neighbours 1 P at 1.51 Å, 1 Fe at 1.95 Å
O ×4 at 0.7851 0.5309 0.5394; neighbours 1 P at 1.51 Å, 1 Fe at 1.94 Å
O ×4 at 0.6698 0.2827 0.6748; neighbours 1 P at 1.51 Å, 1 Fe at 2.02 Å
O ×4 at 0.8295 0.7846 0.8126; neighbours 1 P at 1.52 Å, 1 Fe at 2.01 Å
O ×4 at 0.5915 0.2561 0.9354; neighbours 1 B at 1.44 Å, 1 P at 1.55 Å
O ×4 at 0.9098 0.7593 0.5552; neighbours 1 B at 1.47 Å, 1 P at 1.55 Å
Volume 184.7 Å³ per formula unit, formation energy -40.05 eV per formula unit